Crystal structure (computed, ±0.7 kcal/mol per atom)

### MgMo3WTe2Se4S2
Space group P1 (No. 1), 13 atoms in the conventional cell
Cell: a = 3.306 Å, b = 3.306 Å, c = 39.597 Å, α = 87.73 °, β = 87.67 °, γ = 60.00 °
Mg ×1 at 0.0865 0.1595 0.3800; neighbours 1 S at 2.65 Å, 1 Se at 2.90 Å
Te ×1 at 0.6410 0.7268 0.6988; neighbours 3 Mo at 2.68 Å, 6 Te at 3.31 Å
Te ×1 at 0.6726 0.7562 0.6037; neighbours 3 Mo at 2.68 Å, 6 Te at 3.31 Å
Mo ×1 at 0.1754 0.2514 0.1018; neighbours 6 Se at 2.53 Å
Mo ×1 at 0.7191 0.7943 0.4853; neighbours 6 S at 2.43 Å
Mo ×1 at 0.9901 0.0748 0.6513; neighbours 6 Te at 2.68 Å, 6 Mo at 3.31 Å
W ×1 at 0.4569 0.5300 0.2646; neighbours 6 Se at 2.53 Å
Se ×1 at 0.1096 0.1837 0.3067; neighbours 3 W at 2.53 Å, 1 Mg at 2.90 Å
Se ×1 at 0.5225 0.5976 0.0600; neighbours 3 Mo at 2.53 Å
Se ×1 at 0.4948 0.5717 0.1436; neighbours 3 Mo at 2.53 Å
Se ×1 at 0.1375 0.2097 0.2226; neighbours 3 W at 2.53 Å
S ×1 at 0.0651 0.1394 0.4471; neighbours 3 Mo at 2.43 Å, 1 Mg at 2.65 Å
S ×1 at 0.0398 0.1159 0.5234; neighbours 3 Mo at 2.43 Å
Volume 374.3 Å³ per formula unit, formation energy -166 kcal/mol